Relaxed crystal structure (calculated, ±0.7 kcal/mol per atom)

Na6Al4FeSi8O26
Space group C2 (No. 5), 90 atoms in the conventional cell
Cell: a = 14.908 Å, b = 7.965 Å, c = 10.492 Å, β = 113.82 °
Na ×4 at 0.3462 0.5033 0.1166
Na ×4 at 0.2299 0.4918 0.4414
Na ×4 at 0.0337 0.4881 0.8334
Al ×4 at 0.1466 0.6946 0.6530
Al ×4 at 0.0583 0.1913 0.3451
Fe ×2 at 0.0000 0.0133 0.0000
Si ×4 at 0.0585 0.7998 0.3434
Si ×4 at 0.1491 0.6992 0.1310
Si ×4 at 0.1503 0.3148 0.1302
Si ×4 at 0.1490 0.3001 0.6520
O ×4 at 0.1008 0.8351 0.0153
O ×4 at 0.1387 0.7993 0.5023
O ×4 at 0.2685 0.7099 0.2096
O ×4 at 0.0377 0.6942 0.6757
O ×4 at 0.1085 0.6940 0.2545
O ×4 at 0.4687 0.4872 0.7166
O ×4 at 0.1822 0.4895 0.6380
O ×4 at 0.1280 0.5091 0.0645
O ×4 at 0.1087 0.3121 0.2518
O ×4 at 0.2685 0.3007 0.2044
O ×4 at 0.0491 0.2947 0.6750
O ×4 at 0.1439 0.1943 0.5179
O ×4 at 0.0978 0.1906 0.0038
Volume 569.9 Å³ per formula unit, formation energy -3134 kcal/mol